# Relaxed crystal structures (computed, from a machine-learned potential, ±0.03 eV/atom)

### V4O5F7
Space group P1 (No. 1), 16 atoms in the conventional cell
Cell: a = 5.192 Å, b = 5.376 Å, c = 7.237 Å, α = 91.80 °, β = 90.25 °, γ = 91.46 °
V ×1 at 0.4474 0.5347 0.5129; neighbours 3 O at 1.61–2.26 Å, 3 F at 1.91–2.01 Å
V ×1 at 0.5349 0.4529 0.9932; neighbours 3 O at 1.60–2.26 Å, 3 F at 1.93 Å
V ×1 at 0.9635 0.0447 0.5056; neighbours 2 O at 1.59–2.25 Å, 4 F at 1.91–1.95 Å
V ×1 at 0.0479 0.9619 0.0075; neighbours 2 O at 1.60–2.28 Å, 4 F at 1.92–1.93 Å
O ×1 at 0.2252 0.7227 0.4581; neighbours 2 V at 1.61–2.25 Å
O ×1 at 0.2834 0.7846 0.0449; neighbours 2 V at 1.60–2.26 Å
O ×1 at 0.4092 0.5026 0.7389; neighbours 2 V at 1.66–1.98 Å
O ×1 at 0.7127 0.2181 0.9560; neighbours 2 V at 1.60–2.28 Å
O ×1 at 0.7811 0.2755 0.5408; neighbours 2 V at 1.59–2.26 Å
F ×1 at 0.1064 0.0139 0.7488; neighbours 2 V at 1.92 Å
F ×1 at 0.2135 0.2846 0.0529; neighbours 2 V at 1.93 Å
F ×1 at 0.2793 0.2252 0.4415; neighbours 2 V at 1.91–1.95 Å
F ×1 at 0.5921 0.5051 0.2566; neighbours 2 V at 1.94–2.01 Å
F ×1 at 0.7229 0.7736 0.5505; neighbours 2 V at 1.91–1.93 Å
F ×1 at 0.7851 0.7152 0.9440; neighbours 2 V at 1.92 Å
F ×1 at 0.8956 0.9848 0.2478; neighbours 2 V at 1.91 Å
Volume 201.8 Å³ per formula unit, formation energy -2.764 eV/atom

### Ba32Pb25Sb7O96
Space group P-1 (No. 2), 160 atoms in the conventional cell
Cell: a = 8.535 Å, b = 16.885 Å, c = 18.899 Å, α = 116.53 °, β = 90.05 °, γ = 90.02 °
Ba: neighbours 12 O at 2.77–3.27 Å
Sb: neighbours 6 O at 1.97–2.11 Å
Pb: neighbours 6 O at 2.10–2.29 Å
O: neighbours 0 to 2 Sb at 1.97–2.11 Å, 0 to 2 Pb at 2.10–2.29 Å, 4 Ba at 2.77–3.27 Å
Volume 2437.0 Å³ per formula unit, formation energy -2.092 eV/atom